Relaxed crystal structures (computed, from a machine-learned potential, ±0.03 eV per atom)

Nb11S12
Space group C2/c (No. 15), 92 atoms in the conventional cell
Cell: a = 9.918 Å, b = 5.435 Å, c = 32.426 Å, β = 95.85 °
Nb ×8 at 0.9132 0.2500 1.0000; neighbours 6 S at 2.40–2.43 Å
Nb ×8 at 0.1436 0.5801 0.6806; neighbours 3 S at 2.42–2.44 Å, 2 Nb at 2.78 Å
Nb ×4 at 0.5000 0.0982 0.7500; neighbours 10 Nb at 2.78–3.31 Å
Nb ×8 at 0.0231 0.9197 0.3194; neighbours 3 S at 2.42–2.44 Å, 2 Nb at 2.78 Å
Nb ×8 at 0.6665 0.5983 0.7500; neighbours 10 Nb at 2.78–3.31 Å
Nb ×8 at 0.8101 0.5800 0.6806; neighbours 3 S at 2.42–2.44 Å, 2 Nb at 2.78 Å
S ×8 at 0.5390 0.9194 0.8680; neighbours 3 Nb at 2.42–2.44 Å
S ×8 at 0.0711 0.9052 0.4537; neighbours 2 Nb at 2.40–2.43 Å
S ×8 at 0.1020 0.5949 0.5463; neighbours 2 Nb at 2.40–2.43 Å
S ×8 at 0.1271 0.9202 0.6321; neighbours 3 Nb at 2.42–2.44 Å
S ×8 at 0.7652 0.4429 0.0454; neighbours 2 Nb at 2.42 Å
S ×8 at 0.7059 0.4187 0.8681; neighbours 3 Nb at 2.42–2.44 Å
Volume 434.8 Å³ per formula unit, formation energy -12.37 eV per formula unit

NbS
Space group P-6m2 (No. 187), 2 atoms in the conventional cell
Cell: a = 3.276 Å, c = 3.305 Å
Nb ×1 at 0.0000 0.0000 0.5000; neighbours 6 S at 2.51 Å
S ×1 at 0.3333 0.6667 0.0000; neighbours 6 Nb at 2.51 Å
Volume 30.7 Å³ per formula unit, formation energy -2.19 eV per formula unit